Relaxed crystal structure (computed, from a machine-learned potential, ±1.2 kcal/mol per atom)

### La2CuSn4
Space group Amm2 (No. 38), 14 atoms in the conventional cell
Cell: a = 4.423 Å, b = 4.474 Å, c = 18.290 Å
La ×2 at 0.5000 0.0000 0.9035; neighbours 10 Sn at 3.27–3.50 Å, 1 Cu at 3.94 Å, 6 La at 4.42–4.47 Å
La ×2 at 0.0000 0.5000 0.6135; neighbours 10 Sn at 3.35–3.70 Å, 4 Cu at 3.43 Å, 6 La at 4.42–4.47 Å
Cu ×2 at 0.5000 0.0000 0.6882; neighbours 5 Sn at 2.52–2.65 Å, 5 La at 3.43–3.94 Å
Sn ×2 at 0.5000 0.5000 0.7659; neighbours 2 Cu at 2.65 Å, 4 Sn at 3.15 Å, 4 La at 3.37–3.56 Å
Sn ×2 at 0.0000 0.0000 0.7660; neighbours 2 Cu at 2.63 Å, 4 Sn at 3.15 Å, 4 La at 3.35–3.58 Å
Sn ×2 at 0.5000 0.0000 0.5504; neighbours 1 Cu at 2.52 Å, 2 Sn at 2.85 Å, 6 La at 3.35–3.50 Å
Sn ×2 at 0.0000 0.5000 0.9524; neighbours 2 Sn at 2.85 Å, 6 La at 3.27–3.70 Å
Volume 181.0 Å³ per formula unit, formation energy -117 kcal/mol

Relaxed crystal structures (±5 kJ/mol per atom)

### CoAsSe
Space group Pbca (No. 61), 24 atoms in the conventional cell
Cell: a = 5.726 Å, b = 5.795 Å, c = 11.434 Å
Co ×8 at 0.5030 0.6779 0.3728; neighbours 3 As at 2.33 Å, 3 Se at 2.37–2.41 Å
As ×8 at 0.8690 0.8142 0.4344; neighbours 3 Co at 2.33 Å, 1 Se at 2.44 Å
Se ×8 at 0.6210 0.5613 0.1800; neighbours 3 Co at 2.37–2.41 Å, 1 As at 2.44 Å
Volume 47.4 Å³ per formula unit, formation energy -137 kJ/mol

### Fe
Space group Fm-3m (No. 225), 4 atoms in the conventional cell
Cell: a = 3.645 Å
Fe ×4 at 0.0000 0.0000 0.0000; neighbours 12 Fe at 2.58 Å
Volume 12.1 Å³ per formula unit, formation energy 14 kJ/mol
Same arrangement of atoms: K, Tl, Ga, Pu

### LiDyGe
Space group P-62m (No. 189), 9 atoms in the conventional cell
Cell: a = 7.015 Å, c = 4.228 Å
Li ×3 at 0.7674 0.7674 0.0000; neighbours 4 Ge at 2.67–2.76 Å, 2 Li at 2.83 Å, 6 Dy at 3.21–3.33 Å
Dy ×3 at 0.4239 0.4239 0.5000; neighbours 5 Ge at 2.97 Å, 6 Li at 3.21–3.33 Å, 6 Dy at 3.63–4.23 Å
Ge ×1 at 0.0000 0.0000 0.5000; neighbours 6 Li at 2.67 Å, 3 Dy at 2.97 Å
Ge ×2 at 0.6667 0.3333 0.0000; neighbours 3 Li at 2.76 Å, 6 Dy at 2.98 Å
Volume 60.1 Å³ per formula unit, formation energy -227 kJ/mol
Same arrangement of atoms: ScMnSi, LiErGe, ZrRuAs, TiOsP